# Relaxed crystal structures (calculated, machine-learned potential, ±0.03 eV/atom)

### Sb2N2SO5F6
Space group P1 (No. 1), 64 atoms in the conventional cell
Cell: a = 7.589 Å, b = 8.935 Å, c = 14.232 Å, α = 87.66 °, β = 89.73 °, γ = 89.04 °
Sb: neighbours 3 to 4 F at 1.85–2.16 Å, 0 to 2 O at 1.96 Å
S: neighbours 4 O at 1.42–1.55 Å
N: neighbours 0 to 1 O at 1.14–1.18 Å, 0 to 1 N at 1.12 Å
O: neighbours 0 to 1 N at 1.14–1.18 Å, 0 to 1 S at 1.42–1.55 Å, 0 to 1 Sb at 1.96 Å
F: neighbours 1 to 2 Sb at 1.85–2.16 Å
Volume 241.0 Å³ per formula unit, formation energy -1.387 eV/atom

---

### XeSb3NS2O4F18
Space group P2_1/c (No. 14), 116 atoms in the conventional cell
Cell: a = 10.462 Å, b = 10.272 Å, c = 18.062 Å, β = 110.45 °
Sb ×4 at 0.9180 0.7400 0.4599; neighbours 6 F at 1.84–2.06 Å
Sb ×4 at 0.6492 0.2912 0.6140; neighbours 6 F at 1.85–2.06 Å
Sb ×4 at 0.9683 0.4379 0.1963; neighbours 6 F at 1.84–2.00 Å
S ×4 at 0.6087 0.7469 0.6776; neighbours 2 O at 1.40 Å, 1 F at 1.53 Å, 1 N at 1.69 Å
S ×4 at 0.6593 0.3789 0.3440; neighbours 2 O at 1.40 Å, 1 F at 1.52 Å, 1 N at 1.68 Å
Xe ×4 at 0.6585 0.0765 0.3783; neighbours 1 N at 2.03 Å, 1 F at 2.43 Å
N ×4 at 0.4392 0.7477 0.1598; neighbours 2 S at 1.68 Å, 1 Xe at 2.03 Å
O ×4 at 0.5772 0.0328 0.7883; neighbours 1 S at 1.40 Å
O ×4 at 0.3556 0.3735 0.8367; neighbours 1 S at 1.40 Å
O ×4 at 0.3304 0.1753 0.7528; neighbours 1 S at 1.40 Å
O ×4 at 0.2134 0.6684 0.6531; neighbours 1 S at 1.40 Å
F ×4 at 0.3087 0.7245 0.9709; neighbours 1 Sb at 1.87 Å
F ×4 at 0.7795 0.4197 0.6288; neighbours 1 Sb at 1.85 Å
F ×4 at 0.1992 0.1387 0.1196; neighbours 1 Sb at 1.85 Å
F ×4 at 0.8503 0.8099 0.0369; neighbours 1 Sb at 1.84 Å
F ×4 at 0.9620 0.1360 0.4793; neighbours 1 Sb at 1.86 Å
F ×4 at 0.3712 0.6650 0.2907; neighbours 1 Sb at 1.86 Å
F ×4 at 0.5036 0.1100 0.0524; neighbours 1 Sb at 1.85 Å
F ×4 at 0.8104 0.1799 0.6838; neighbours 2 Sb at 2.00–2.06 Å
F ×4 at 0.9855 0.8056 0.3719; neighbours 2 Sb at 2.00–2.06 Å
F ×4 at 0.1183 0.5328 0.1964; neighbours 1 Sb at 1.85 Å
F ×4 at 0.9373 0.6724 0.7228; neighbours 1 Sb at 1.84 Å
F ×4 at 0.3914 0.1605 0.8913; neighbours 1 S at 1.53 Å
F ×4 at 0.6739 0.4302 0.4258; neighbours 1 S at 1.52 Å
F ×4 at 0.2130 0.1232 0.5762; neighbours 1 Sb at 1.91 Å, 1 Xe at 2.43 Å
F ×4 at 0.1435 0.4908 0.8977; neighbours 1 Sb at 1.84 Å
F ×4 at 0.9435 0.3807 0.5202; neighbours 1 Sb at 1.84 Å
F ×4 at 0.4552 0.8573 0.3897; neighbours 1 Sb at 1.86 Å
F ×4 at 0.9122 0.9543 0.7601; neighbours 1 Sb at 1.84 Å
Volume 454.7 Å³ per formula unit, formation energy -1.814 eV/atom

---

### XeNS2O4F3
Space group P2_1/c (No. 14), 44 atoms in the conventional cell
Cell: a = 9.310 Å, b = 6.796 Å, c = 11.817 Å, β = 113.38 °
S ×4 at 0.8789 0.0142 0.3158; neighbours 2 O at 1.41 Å, 1 F at 1.55 Å, 1 N at 1.63 Å
S ×4 at 0.7440 0.0525 0.0568; neighbours 2 O at 1.41 Å, 1 F at 1.54 Å, 1 N at 1.62 Å
Xe ×4 at 0.6243 0.8371 0.6692; neighbours 1 F at 1.98 Å, 1 N at 2.22 Å
N ×4 at 0.2411 0.0631 0.8189; neighbours 2 S at 1.62 Å, 1 Xe at 2.22 Å
O ×4 at 0.1117 0.3648 0.0990; neighbours 1 S at 1.41 Å
O ×4 at 0.6280 0.9557 0.9560; neighbours 1 S at 1.41 Å
O ×4 at 0.9896 0.6061 0.1922; neighbours 1 S at 1.41 Å
O ×4 at 0.2565 0.7417 0.9270; neighbours 1 S at 1.41 Å
F ×4 at 0.2185 0.6834 0.1616; neighbours 1 S at 1.55 Å
F ×4 at 0.5022 0.9243 0.3422; neighbours 1 Xe at 1.98 Å
F ×4 at 0.9015 0.0027 0.0501; neighbours 1 S at 1.54 Å
Volume 171.6 Å³ per formula unit, formation energy -0.919 eV/atom